## Crystal structures (computed, ±5 kJ/mol per atom)

### Li3Sb17S27
Space group P1 (No. 1), 47 atoms in the conventional cell
Cell: a = 8.774 Å, b = 8.887 Å, c = 15.187 Å, α = 95.04 °, β = 104.08 °, γ = 95.48 °
Li ×1 at 0.8205 0.8317 0.4881; neighbours 6 S at 2.52–2.86 Å
Li ×1 at 0.4766 0.4730 0.4987; neighbours 4 S at 2.40–2.54 Å
Li ×1 at 0.2004 0.2023 0.5022; neighbours 4 S at 2.40–2.53 Å
Sb ×1 at 0.6699 0.3895 0.0844; neighbours 3 S at 2.44–2.57 Å
Sb ×1 at 0.4093 0.8765 0.3764; neighbours 4 S at 2.50–2.91 Å
Sb ×1 at 0.0192 0.0967 0.2020; neighbours 3 S at 2.46–2.54 Å
Sb ×1 at 0.9414 0.4749 0.6189; neighbours 4 S at 2.46–2.92 Å
Sb ×1 at 0.6546 0.9471 0.9215; neighbours 4 S at 2.49–2.76 Å
Sb ×1 at 0.7256 0.1803 0.3736; neighbours 3 S at 2.49–2.60 Å
Sb ×1 at 0.0157 0.6973 0.0919; neighbours 3 S at 2.45–2.49 Å
Sb ×1 at 0.3523 0.4790 0.2012; neighbours 3 S at 2.46–2.50 Å
Sb ×1 at 0.6908 0.5289 0.8092; neighbours 3 S at 2.48–2.55 Å
Sb ×1 at 0.9845 0.2733 0.9299; neighbours 3 S at 2.51–2.54 Å
Sb ×1 at 0.2659 0.8072 0.6216; neighbours 3 S at 2.47–2.62 Å
Sb ×1 at 0.3621 0.0625 0.0793; neighbours 3 S at 2.45–2.51 Å
Sb ×1 at 0.0537 0.5609 0.3980; neighbours 3 S at 2.43–2.58 Å
Sb ×1 at 0.9920 0.8563 0.8140; neighbours 3 S at 2.54 Å
Sb ×1 at 0.6219 0.1196 0.6035; neighbours 3 S at 2.43–2.57 Å
Sb ×1 at 0.3500 0.6178 0.9215; neighbours 3 S at 2.43–2.54 Å
Sb ×1 at 0.3157 0.1960 0.8080; neighbours 3 S at 2.48–2.50 Å
S ×1 at 0.9867 0.8302 0.2344; neighbours 2 Sb at 2.45 Å
S ×1 at 0.6701 0.8987 0.3362; neighbours 2 Sb at 2.49 Å, 1 Li at 2.52 Å
S ×1 at 0.9794 0.7779 0.6467; neighbours 3 Sb at 2.55–2.66 Å, 1 Li at 2.58 Å
S ×1 at 0.9730 0.4394 0.1410; neighbours 2 Sb at 2.49–2.57 Å
S ×1 at 0.6931 0.8514 0.7701; neighbours 2 Sb at 2.49–2.54 Å
S ×1 at 0.5437 0.8406 0.5373; neighbours 2 Sb at 2.50–2.56 Å, 1 Li at 2.72 Å
S ×1 at 0.8093 0.5243 0.4634; neighbours 2 Sb at 2.46–2.58 Å, 1 Li at 2.71 Å
S ×1 at 0.6417 0.5201 0.2268; neighbours 2 Sb at 2.44–2.46 Å
S ×1 at 0.3092 0.7230 0.1345; neighbours 2 Sb at 2.48–2.50 Å
S ×1 at 0.3371 0.8487 0.8470; neighbours 2 Sb at 2.43–2.76 Å
S ×1 at 0.8630 0.1540 0.5355; neighbours 2 Sb at 2.50–2.57 Å, 1 Li at 2.86 Å
S ×1 at 0.3764 0.5842 0.3610; neighbours 1 Li at 2.40 Å, 2 Sb at 2.48–2.57 Å
S ×1 at 0.6645 0.4600 0.6437; neighbours 1 Li at 2.43 Å, 2 Sb at 2.48–2.54 Å
S ×1 at 0.1189 0.8391 0.4652; neighbours 2 Sb at 2.47–2.55 Å, 1 Li at 2.72 Å
S ×1 at 0.6562 0.1277 0.1345; neighbours 2 Sb at 2.51 Å
S ×1 at 0.6433 0.7014 0.9910; neighbours 2 Sb at 2.51–2.54 Å
S ×1 at 0.6933 0.2620 0.8583; neighbours 2 Sb at 2.51–2.55 Å
S ×1 at 0.3441 0.4626 0.7716; neighbours 2 Sb at 2.48–2.54 Å
S ×1 at 0.2128 0.4870 0.5387; neighbours 2 Sb at 2.43–2.92 Å, 2 Li at 2.53 Å
S ×1 at 0.4607 0.1895 0.4621; neighbours 2 Sb at 2.43–2.91 Å, 2 Li at 2.51 Å
S ×1 at 0.3192 0.1329 0.2330; neighbours 2 Sb at 2.49–2.54 Å
S ×1 at 0.9899 0.5828 0.8528; neighbours 2 Sb at 2.53–2.55 Å
S ×1 at 0.0141 0.2002 0.3570; neighbours 1 Li at 2.40 Å, 2 Sb at 2.46–2.60 Å
S ×1 at 0.2962 0.1001 0.6459; neighbours 1 Li at 2.43 Å, 2 Sb at 2.49–2.58 Å
S ×1 at 0.3275 0.3026 0.0129; neighbours 1 Sb at 2.45 Å
S ×1 at 0.0213 0.1810 0.7757; neighbours 2 Sb at 2.50–2.52 Å
S ×1 at 0.9667 0.0148 0.9887; neighbours 2 Sb at 2.54–2.67 Å
Volume 1135.9 Å³ per formula unit, formation energy -1845 kJ/mol

### Fe4O3F5
Space group Cm (No. 8), 48 atoms in the conventional cell
Cell: a = 18.683 Å, b = 6.067 Å, c = 4.679 Å, β = 94.09 °
Fe ×4 at 0.3784 0.2578 0.5132; neighbours 3 O at 1.88–1.99 Å, 3 F at 2.04–2.10 Å
Fe ×4 at 0.1284 0.7351 0.5130; neighbours 3 O at 1.90–1.97 Å, 3 F at 2.05–2.13 Å
Fe ×2 at 0.0004 0.5000 0.0009; neighbours 2 O at 1.91–1.95 Å, 4 F at 2.00 Å
Fe ×2 at 0.2535 0.5000 0.0112; neighbours 2 O at 1.85–1.92 Å, 4 F at 2.02 Å
Fe ×2 at 0.4970 0.5000 0.9896; neighbours 1 O at 1.86 Å, 5 F at 1.94–2.10 Å
Fe ×2 at 0.2433 0.0000 0.9748; neighbours 1 O at 1.89 Å, 5 F at 2.04–2.08 Å
O ×2 at 0.4233 0.0000 0.6979; neighbours 3 Fe at 1.95 Å
O ×2 at 0.1689 0.0000 0.6775; neighbours 3 Fe at 1.89–1.91 Å
O ×2 at 0.4255 0.5000 0.6906; neighbours 3 Fe at 1.86 Å
O ×2 at 0.1782 0.5000 0.7095; neighbours 3 Fe at 1.90–1.92 Å
O ×2 at 0.0752 0.5000 0.3005; neighbours 3 Fe at 1.91–1.97 Å
O ×2 at 0.3266 0.5000 0.3003; neighbours 3 Fe at 1.85–1.99 Å
F ×4 at 0.3007 0.2551 0.8001; neighbours 3 Fe at 2.02–2.08 Å
F ×4 at 0.0503 0.7405 0.7997; neighbours 3 Fe at 2.00–2.09 Å
F ×2 at 0.0732 0.0000 0.2952; neighbours 3 Fe at 1.94–2.13 Å
F ×2 at 0.3223 0.0000 0.2981; neighbours 3 Fe at 2.04–2.10 Å
F ×4 at 0.2002 0.7425 0.2015; neighbours 3 Fe at 2.02–2.08 Å
F ×4 at 0.4490 0.7615 0.1994; neighbours 3 Fe at 2.00–2.10 Å
Volume 132.2 Å³ per formula unit, formation energy -2486 kJ/mol

### MnFe4B2P
Space group I4/mcm (No. 140), 32 atoms in the conventional cell
Cell: a = 5.501 Å, c = 10.262 Å
Mn ×4 at 0.0000 0.0000 0.5000; neighbours 4 B at 2.20 Å, 8 Fe at 2.49 Å, 2 P at 2.57 Å
Fe ×16 at 0.6702 0.1702 0.3606; neighbours 3 B at 2.15–2.19 Å, 2 P at 2.34 Å, 2 Mn at 2.49 Å, 9 Fe at 2.59–2.94 Å
B ×8 at 0.3830 0.8830 0.0000; neighbours 1 B at 1.82 Å, 6 Fe at 2.15–2.19 Å, 2 Mn at 2.20 Å
P ×4 at 0.0000 0.0000 0.2500; neighbours 8 Fe at 2.34 Å, 2 Mn at 2.57 Å
Volume 77.6 Å³ per formula unit, formation energy -255 kJ/mol
Same arrangement of atoms: MnFe4B2Si, Fe4CoB2P, Fe4CoB2Si

### AlC3N3
Space group P-42_1m (No. 113), 14 atoms in the conventional cell
Cell: a = 7.350 Å, c = 5.197 Å
Al ×2 at 0.0000 0.5000 0.9975; neighbours 3 N at 1.96 Å
C ×4 at 0.8002 0.3002 0.9986; neighbours 1 N at 1.16 Å
C ×2 at 0.0000 0.5000 0.3976; neighbours 1 N at 1.16 Å
N ×4 at 0.8112 0.6888 0.9988; neighbours 1 C at 1.16 Å, 1 Al at 1.96 Å
N ×2 at 0.5000 0.0000 0.3798; neighbours 1 C at 1.16 Å, 1 Al at 1.96 Å
Volume 140.4 Å³ per formula unit, formation energy -46 kJ/mol

### Li3Ti4O8
Space group C2/m (No. 12), 30 atoms in the conventional cell
Cell: a = 10.083 Å, b = 5.742 Å, c = 5.697 Å, β = 124.36 °
Li ×4 at 0.7500 0.2500 0.5000; neighbours 6 O at 2.00–2.13 Å
Li ×2 at 0.5000 0.5000 0.0000; neighbours 6 O at 1.98–2.03 Å
Ti ×2 at 0.0000 0.5000 0.0000; neighbours 6 O at 2.02–2.08 Å
Ti ×4 at 0.7500 0.2500 0.0000; neighbours 6 O at 1.92–2.05 Å, 2 Ti at 2.87 Å
Ti ×2 at 0.0000 0.0000 0.5000; neighbours 6 O at 2.02–2.08 Å
O ×8 at 0.5034 0.7452 0.7579; neighbours 2 Li at 1.98–2.11 Å, 3 Ti at 2.02–2.05 Å
O ×4 at 0.7502 0.0000 0.2562; neighbours 2 Li at 2.00 Å, 4 Ti at 2.05–2.08 Å
O ×4 at 0.7434 0.5000 0.2162; neighbours 2 Ti at 1.92 Å, 3 Li at 2.03–2.13 Å
Volume 136.1 Å³ per formula unit, formation energy -4218 kJ/mol

### MnFeCoGe
Space group F-43m (No. 216), 16 atoms in the conventional cell
Cell: a = 5.724 Å
Mn ×4 at 0.7500 0.2500 0.2500; neighbours 4 Co at 2.48 Å, 4 Fe at 2.48 Å, 6 Ge at 2.86 Å
Fe ×4 at 0.5000 0.5000 0.5000; neighbours 4 Ge at 2.48 Å, 4 Mn at 2.48 Å, 6 Co at 2.86 Å
Co ×4 at 0.5000 0.5000 0.0000; neighbours 4 Mn at 2.48 Å, 4 Ge at 2.48 Å, 6 Fe at 2.86 Å
Ge ×4 at 0.2500 0.7500 0.7500; neighbours 4 Co at 2.48 Å, 4 Fe at 2.48 Å, 6 Mn at 2.86 Å
Volume 46.9 Å³ per formula unit, formation energy -70 kJ/mol
Same arrangement of atoms: MnFeCoGa, MnNiPdSn, YPdAuIn, LiMgAuSn

### LiBiB2O5
Space group P2_1/c (No. 14), 36 atoms in the conventional cell
Cell: a = 5.502 Å, b = 3.863 Å, c = 16.980 Å, β = 97.60 °
Li ×4 at 0.6033 0.6703 0.2133; neighbours 4 O at 1.84–1.87 Å
Bi ×4 at 0.7427 0.7719 0.4195; neighbours 7 O at 2.16–2.79 Å
B ×4 at 0.2101 0.0064 0.9041; neighbours 3 O at 1.36–1.42 Å
B ×4 at 0.0775 0.8536 0.7132; neighbours 4 O at 1.45–1.57 Å
O ×4 at 0.5676 0.8932 0.1144; neighbours 1 B at 1.36 Å, 1 Li at 1.87 Å, 1 Bi at 2.26 Å
O ×4 at 0.7004 0.9630 0.2991; neighbours 1 B at 1.45 Å, 2 Li at 1.84–1.86 Å, 1 Bi at 2.16 Å
O ×4 at 0.1180 0.5985 0.7765; neighbours 2 B at 1.45 Å, 1 Li at 1.84 Å
O ×4 at 0.0121 0.6580 0.6320; neighbours 2 B at 1.42–1.57 Å, 2 Bi at 2.38–2.78 Å
O ×4 at 0.1749 0.7801 0.9630; neighbours 1 B at 1.36 Å, 3 Bi at 2.40–2.79 Å
Volume 89.4 Å³ per formula unit, formation energy -1926 kJ/mol

### Li3YBr6
Space group C2/c (No. 15), 40 atoms in the conventional cell
Cell: a = 6.785 Å, b = 11.749 Å, c = 12.885 Å, β = 99.98 °
Li ×8 at 0.2576 0.4194 0.0004; neighbours 6 Br at 2.68–2.83 Å
Li ×4 at 0.0000 0.0852 0.2500; neighbours 6 Br at 2.72–2.76 Å
Y ×4 at 0.7500 0.2500 0.0000; neighbours 6 Br at 2.77 Å
Br ×8 at 0.1280 0.2442 0.1228; neighbours 3 Li at 2.69–2.82 Å, 1 Y at 2.77 Å
Br ×8 at 0.1308 0.5784 0.1231; neighbours 3 Li at 2.68–2.83 Å, 1 Y at 2.77 Å
Br ×8 at 0.6214 0.4195 0.1232; neighbours 3 Li at 2.69–2.76 Å, 1 Y at 2.78 Å
Volume 252.9 Å³ per formula unit, formation energy -1862 kJ/mol

## Crystal structure (±3 kJ/mol per atom)

BiTa7O19
Space group P6_322 (No. 182), 54 atoms in the conventional cell
Cell: a = 6.207 Å, c = 20.054 Å
Ta ×12 at 0.6386 0.6405 0.4058; neighbours 7 O at 1.90–2.43 Å
Ta ×2 at 0.6667 0.3333 0.7500; neighbours 6 O at 2.00 Å
Bi ×2 at 0.6667 0.3333 0.2500; neighbours 8 O at 2.41–2.74 Å
O ×12 at 0.7538 0.7511 0.0962; neighbours 3 Ta at 1.98–2.43 Å
O ×6 at 0.6024 0.6024 0.5000; neighbours 2 Ta at 1.90 Å
O ×12 at 0.5719 0.6191 0.3062; neighbours 2 Ta at 2.00–2.03 Å, 1 Bi at 2.41 Å
O ×4 at 0.6667 0.3333 0.3866; neighbours 3 Ta at 2.04 Å, 1 Bi at 2.74 Å
O ×4 at 0.6667 0.3333 0.9091; neighbours 3 Ta at 1.98 Å
Volume 334.6 Å³ per formula unit, formation energy -7574 kJ/mol